# Crystal structures (calculated, machine-learned potential, ±0.05 eV/atom)

### Nd3Ir
Space group Pnma (No. 62), 16 atoms in the conventional cell
Cell: a = 7.302 Å, b = 9.590 Å, c = 6.428 Å
Nd ×8 at 0.1767 0.0625 0.8320; neighbours 3 Ir at 2.89–3.35 Å, 11 Nd at 3.57–4.01 Å
Nd ×4 at 0.0357 0.2500 0.3654; neighbours 3 Ir at 2.81–3.88 Å, 12 Nd at 3.60–4.01 Å
Ir ×4 at 0.3825 0.2500 0.5564; neighbours 9 Nd at 2.81–3.88 Å
Volume 112.5 Å³ per formula unit, formation energy −0.456 eV/atom

---

### NdIr3
Space group R-3m (No. 166), 36 atoms in the conventional cell
Cell: a = 5.309 Å, c = 26.192 Å
Nd ×6 at 0.6667 0.3333 0.1934; neighbours 12 Ir at 3.06–3.31 Å, 4 Nd at 3.37–3.66 Å
Nd ×3 at 0.0000 0.0000 0.0000; neighbours 18 Ir at 3.07–3.41 Å, 2 Nd at 3.66 Å
Ir ×18 at 0.6657 0.8328 0.2518; neighbours 7 Ir at 2.62–2.70 Å, 5 Nd at 3.06–3.41 Å
Ir ×6 at 0.6667 0.3333 0.0006; neighbours 9 Ir at 2.62–3.07 Å, 3 Nd at 3.07 Å
Ir ×3 at 0.3333 0.6667 0.1667; neighbours 6 Ir at 2.70 Å, 6 Nd at 3.14 Å
Volume 71.0 Å³ per formula unit, formation energy −0.523 eV/atom
Same arrangement of atoms: ErFe3, ErCo3, TmFe3, YIr3

---

### Nd5Ir3
Space group P4/ncc (No. 130), 32 atoms in the conventional cell, origin choice 2
Cell: a = 11.104 Å, c = 6.409 Å
Nd ×16 at 0.1604 0.4589 0.8803; neighbours 5 Ir at 2.91–3.21 Å, 12 Nd at 3.47–5.02 Å
Nd ×4 at 0.2500 0.7500 0.0000; neighbours 4 Ir at 2.90 Å, 10 Nd at 3.20–4.17 Å
Ir ×8 at 0.0963 0.9037 0.7500; neighbours 8 Nd at 2.90–3.21 Å
Ir ×4 at 0.2500 0.2500 0.6210; neighbours 8 Nd at 2.96–3.02 Å, 2 Ir at 3.20 Å
Volume 197.6 Å³ per formula unit, formation energy −0.640 eV/atom
Same arrangement of atoms: Pr5Ir3

---

### Nd4Ir
Space group P-1 (No. 2), 10 atoms in the conventional cell
Cell: a = 6.675 Å, b = 7.032 Å, c = 7.228 Å, α = 89.49 °, β = 63.06 °, γ = 86.44 °
Nd ×2 at 0.7339 0.2315 0.0639; neighbours 2 Ir at 2.97 Å, 13 Nd at 3.31–5.01 Å
Nd ×2 at 0.2307 0.2577 0.0756; neighbours 2 Ir at 2.86–2.88 Å, 13 Nd at 3.31–4.90 Å
Nd ×2 at 0.2038 0.3926 0.6093; neighbours 3 Ir at 2.73–3.60 Å, 12 Nd at 3.57–4.07 Å
Nd ×2 at 0.2785 0.8986 0.4413; neighbours 1 Ir at 2.72 Å, 13 Nd at 3.62–4.82 Å
Ir ×2 at 0.6077 0.4411 0.7703; neighbours 8 Nd at 2.72–3.60 Å, 1 Ir at 3.06 Å
Volume 150.9 Å³ per formula unit, formation energy −0.259 eV/atom

---

### Nd2IrNi
Space group Fm-3m (No. 225), 16 atoms in the conventional cell
Cell: a = 6.938 Å
Nd ×8 at 0.2500 0.2500 0.7500; neighbours 4 Ir at 3.00 Å, 4 Ni at 3.00 Å, 18 Nd at 3.47–4.91 Å
Ni ×4 at 0.0000 0.0000 0.5000; neighbours 8 Nd at 3.00 Å
Ir ×4 at 0.0000 0.5000 0.5000; neighbours 8 Nd at 3.00 Å
Volume 83.5 Å³ per formula unit, formation energy −0.488 eV/atom
Same arrangement of atoms: LiPr2Ru

---

### Nd3IrO7
Space group Cmcm (No. 63), 44 atoms in the conventional cell
Cell: a = 10.842 Å, b = 7.298 Å, c = 7.461 Å
Nd ×4 at 0.5000 0.0000 0.5000; neighbours 8 O at 2.35–2.68 Å
Nd ×8 at 0.2780 0.3085 0.7500; neighbours 9 O at 2.26–3.34 Å
Ir ×4 at 0.5000 0.5000 0.5000; neighbours 6 O at 1.97–1.99 Å
O ×4 at 0.5000 0.4050 0.7500; neighbours 2 Ir at 1.99 Å, 2 Nd at 2.51 Å
O ×8 at 0.8696 0.5282 0.7500; neighbours 4 Nd at 2.26–2.35 Å
O ×16 at 0.6274 0.6879 0.5415; neighbours 1 Ir at 1.97 Å, 4 Nd at 2.40–3.34 Å
Volume 147.6 Å³ per formula unit, formation energy −2.885 eV/atom

---

### Nd2IrPd
Space group Fm-3m (No. 225), 16 atoms in the conventional cell
Cell: a = 7.027 Å
Nd ×8 at 0.2500 0.7500 0.7500; neighbours 4 Pd at 3.04 Å, 4 Ir at 3.04 Å, 18 Nd at 3.51–4.97 Å
Ir ×4 at 0.0000 0.5000 0.0000; neighbours 8 Nd at 3.04 Å
Pd ×4 at 0.5000 0.5000 0.0000; neighbours 8 Nd at 3.04 Å
Volume 86.7 Å³ per formula unit, formation energy −0.753 eV/atom
Same arrangement of atoms: LiLa2Ru

---

### Nd2IrRh
Space group Fm-3m (No. 225), 16 atoms in the conventional cell
Cell: a = 6.959 Å
Nd ×8 at 0.7500 0.7500 0.2500; neighbours 4 Ir at 3.01 Å, 4 Rh at 3.01 Å, 18 Nd at 3.48–4.92 Å
Ir ×4 at 0.0000 0.5000 0.0000; neighbours 8 Nd at 3.01 Å, 6 Rh at 3.48 Å
Rh ×4 at 0.5000 0.5000 0.0000; neighbours 8 Nd at 3.01 Å, 6 Ir at 3.48 Å
Volume 84.2 Å³ per formula unit, formation energy −0.656 eV/atom